## Crystal structures (computed, ±0.7 kcal/mol per atom)

LaP3O9
Space group C222_1 (No. 20), 52 atoms in the conventional cell
Cell: a = 8.625 Å, b = 11.267 Å, c = 7.365 Å
La ×4 at 0.3745 0.0000 0.0000; neighbours 8 O at 2.42–2.72 Å
P ×8 at 0.0077 0.1735 0.0486; neighbours 4 O at 1.47–1.60 Å
P ×4 at 0.7525 0.0000 0.0000; neighbours 4 O at 1.50–1.57 Å
O ×8 at 0.8614 0.1082 0.9590; neighbours 2 P at 1.57–1.60 Å
O ×8 at 0.1503 0.8727 0.0371; neighbours 1 P at 1.48 Å, 1 La at 2.42 Å
O ×4 at 0.0000 0.1223 0.2500; neighbours 2 P at 1.59 Å
O ×8 at 0.3448 0.0199 0.3342; neighbours 1 P at 1.50 Å, 2 La at 2.48–2.72 Å
O ×8 at 0.0229 0.3022 0.4555; neighbours 1 P at 1.47 Å, 1 La at 2.42 Å
Volume 178.9 Å³ per formula unit, formation energy -855 kcal/mol

La2P4O13
Space group P2_1/c (No. 14), 76 atoms in the conventional cell
Cell: a = 9.572 Å, b = 9.092 Å, c = 14.224 Å, β = 109.87 °
La ×4 at 0.0189 0.0127 0.7219; neighbours 7 O at 2.37–2.73 Å
La ×4 at 0.4470 0.9743 0.7167; neighbours 7 O at 2.35–2.62 Å
P ×4 at 0.2193 0.7753 0.9471; neighbours 4 O at 1.48–1.59 Å
P ×4 at 0.2695 0.2507 0.8325; neighbours 4 O at 1.49–1.60 Å
P ×4 at 0.2264 0.6992 0.6529; neighbours 4 O at 1.49–1.61 Å
P ×4 at 0.5374 0.7715 0.9580; neighbours 4 O at 1.49–1.60 Å
O ×4 at 0.1403 0.6311 0.9250; neighbours 1 P at 1.49 Å, 1 La at 2.38 Å
O ×4 at 0.1798 0.8839 0.8644; neighbours 1 P at 1.48 Å, 1 La at 2.39 Å
O ×4 at 0.1063 0.2747 0.8180; neighbours 1 P at 1.52 Å, 2 La at 2.44–2.73 Å
O ×4 at 0.1418 0.5938 0.6932; neighbours 1 P at 1.49 Å, 1 La at 2.37 Å
O ×4 at 0.1909 0.6497 0.5388; neighbours 2 P at 1.58–1.61 Å
O ×4 at 0.3931 0.7435 0.9888; neighbours 2 P at 1.59 Å
O ×4 at 0.2708 0.1314 0.7572; neighbours 1 P at 1.53 Å, 2 La at 2.42–2.53 Å
O ×4 at 0.1859 0.8619 0.6528; neighbours 1 P at 1.53 Å, 2 La at 2.54–2.56 Å
O ×4 at 0.3456 0.1760 0.9396; neighbours 2 P at 1.58–1.60 Å
O ×4 at 0.3529 0.3873 0.8281; neighbours 1 P at 1.49 Å, 1 La at 2.35 Å
O ×4 at 0.5125 0.8976 0.8878; neighbours 1 P at 1.49 Å, 1 La at 2.40 Å
O ×4 at 0.3952 0.6908 0.7026; neighbours 1 P at 1.53 Å, 2 La at 2.51–2.62 Å
O ×4 at 0.4159 0.1291 0.5732; neighbours 1 P at 1.49 Å, 1 La at 2.41 Å
Volume 291.0 Å³ per formula unit, formation energy -1308 kcal/mol

La3PO7
Space group C2/m (No. 12), 132 atoms in the conventional cell
Cell: a = 13.159 Å, b = 13.548 Å, c = 12.423 Å, β = 108.90 °
La ×8 at 0.1528 0.8300 0.5540; neighbours 7 O at 2.35–2.60 Å
La ×8 at 0.1763 0.8458 0.2268; neighbours 6 O at 2.33–2.74 Å
La ×8 at 0.1812 0.1550 0.8905; neighbours 8 O at 2.34–3.30 Å
La ×8 at 0.5030 0.1703 0.3121; neighbours 9 O at 2.33–3.33 Å
La ×4 at 0.5000 0.8162 0.0000; neighbours 8 O at 2.41–2.82 Å
P ×4 at 0.0053 0.0000 0.3198; neighbours 4 O at 1.53–1.56 Å
P ×4 at 0.3328 0.0000 0.1170; neighbours 4 O at 1.53–1.55 Å
P ×4 at 0.3347 0.0000 0.7413; neighbours 4 O at 1.54–1.56 Å
O ×4 at 0.9149 0.0000 0.2044; neighbours 1 P at 1.54 Å, 2 La at 2.54 Å
O ×8 at 0.9998 0.0938 0.3862; neighbours 1 P at 1.53 Å, 3 La at 2.57–3.33 Å
O ×4 at 0.8842 0.0000 0.7009; neighbours 1 P at 1.56 Å, 2 La at 2.50 Å
O ×8 at 0.1722 0.2486 0.3873; neighbours 4 La at 2.38–2.44 Å
O ×8 at 0.1687 0.7706 0.0556; neighbours 4 La at 2.33–2.44 Å
O ×4 at 0.2225 0.0000 0.0216; neighbours 1 P at 1.55 Å, 2 La at 2.61 Å
O ×4 at 0.3124 0.0000 0.2332; neighbours 1 P at 1.55 Å, 4 La at 2.74–3.31 Å
O ×8 at 0.1639 0.2542 0.7231; neighbours 4 La at 2.33–2.42 Å
O ×4 at 0.2276 0.0000 0.6408; neighbours 1 P at 1.55 Å, 2 La at 2.60 Å
O ×4 at 0.5000 0.2168 0.5000; neighbours 4 La at 2.43 Å
O ×8 at 0.3944 0.0935 0.1071; neighbours 1 P at 1.53 Å, 3 La at 2.53–3.30 Å
O ×8 at 0.3446 0.0938 0.8135; neighbours 1 P at 1.54 Å, 3 La at 2.75–3.09 Å
O ×8 at 0.5007 0.2814 0.1636; neighbours 4 La at 2.35–2.42 Å
O ×4 at 0.5745 0.0000 0.3138; neighbours 1 P at 1.56 Å, 2 La at 2.49 Å
Volume 174.6 Å³ per formula unit, formation energy -905 kcal/mol